# Median bond lengths in relaxed crystals (calculated)

bond: Mg–Br, Mg–Br
neighbours: 4, 6
average length, median (Å): 2.71, 2.65
average length, middle 80% (Å): 2.50–3.16, 2.65–2.71
crystals: 5, 10
example: MgBr6, MgInBr3